## Crystal structure (calculated, from a machine-learned potential, ±3 kJ/mol per atom)

NaMg3Si4O11F
Space group P-1 (No. 2), 80 atoms in the conventional cell
Cell: a = 8.926 Å, b = 9.914 Å, c = 11.354 Å, α = 101.90 °, β = 98.24 °, γ = 93.59 °
Na ×2 at 0.2731 0.2828 0.1865; neighbours 7 O at 2.29–3.03 Å
Na ×2 at 0.1963 0.5056 0.5141; neighbours 6 O at 2.28–3.03 Å, 1 F at 2.32 Å
Mg ×2 at 0.6836 0.9875 0.6721; neighbours 3 O at 1.95–1.97 Å, 1 F at 2.00 Å
Mg ×2 at 0.8135 0.0388 0.0650; neighbours 5 O at 1.91–2.07 Å
Mg ×2 at 0.7620 0.5364 0.0195; neighbours 4 O at 1.88–2.06 Å
Mg ×2 at 0.0931 0.1968 0.4725; neighbours 4 O at 1.96–1.99 Å
Mg ×2 at 0.3077 0.1913 0.7866; neighbours 4 O at 1.97–2.09 Å
Mg ×2 at 0.3041 0.7410 0.1608; neighbours 6 O at 1.97–2.57 Å
Si ×2 at 0.0416 0.7471 0.0016; neighbours 4 O at 1.59–1.69 Å
Si ×2 at 0.9505 0.3815 0.6850; neighbours 3 O at 1.56–1.61 Å, 1 F at 1.62 Å
Si ×2 at 0.0260 0.1013 0.7086; neighbours 4 O at 1.59–1.69 Å
Si ×2 at 0.0403 0.6726 0.7352; neighbours 4 O at 1.60–1.65 Å
Si ×2 at 0.5395 0.2471 0.5575; neighbours 3 O at 1.58–1.63 Å, 1 F at 1.66 Å
Si ×2 at 0.5065 0.0195 0.1206; neighbours 5 O at 1.63–1.91 Å
Si ×2 at 0.5359 0.5354 0.2257; neighbours 4 O at 1.59–1.68 Å
Si ×2 at 0.6181 0.2469 0.2895; neighbours 5 O at 1.65–1.85 Å
O ×2 at 0.6337 0.1688 0.6467; neighbours 1 Si at 1.58 Å, 2 Mg at 1.95–2.16 Å
O ×2 at 0.0504 0.7850 0.8638; neighbours 2 Si at 1.63–1.69 Å, 1 Mg at 2.01 Å, 1 Na at 2.87 Å
O ×2 at 0.8662 0.6997 0.9942; neighbours 1 Si at 1.59 Å, 1 Mg at 1.91 Å, 1 Na at 2.29 Å
O ×2 at 0.8600 0.1098 0.9170; neighbours 1 Si at 1.65 Å, 2 Mg at 2.03–2.36 Å
O ×2 at 0.6642 0.1265 0.1757; neighbours 2 Si at 1.67–1.69 Å, 1 Mg at 2.07 Å
O ×2 at 0.9931 0.6414 0.4413; neighbours 1 Si at 1.56 Å, 1 Mg at 1.96 Å, 2 Na at 2.34–2.47 Å
O ×2 at 0.5416 0.3754 0.2380; neighbours 2 Si at 1.62–1.65 Å, 1 Na at 2.46 Å
O ×2 at 0.1557 0.6337 0.0227; neighbours 1 Si at 1.60 Å, 2 Mg at 1.88–1.97 Å
O ×2 at 0.1062 0.0195 0.3563; neighbours 1 Si at 1.61 Å, 2 Mg at 1.95–1.99 Å
O ×2 at 0.8492 0.8621 0.3742; neighbours 1 Si at 1.63 Å, 2 Mg at 1.96–2.09 Å
O ×2 at 0.8866 0.6902 0.6509; neighbours 1 Si at 1.60 Å, 1 Mg at 1.99 Å, 2 Na at 2.40–2.47 Å
O ×2 at 0.0567 0.7507 0.2529; neighbours 2 Si at 1.61–1.69 Å, 1 Mg at 2.57 Å
O ×2 at 0.8062 0.3149 0.3239; neighbours 2 Si at 1.62–1.73 Å, 1 Na at 2.28 Å
O ×2 at 0.4583 0.3734 0.6311; neighbours 2 Si at 1.63–1.68 Å, 1 Na at 3.03 Å
O ×2 at 0.3935 0.7231 0.5593; neighbours 2 Si at 1.60–1.70 Å, 1 Na at 2.61 Å
O ×2 at 0.0297 0.5224 0.7763; neighbours 2 Si at 1.61–1.65 Å
O ×2 at 0.5091 0.1281 0.8372; neighbours 1 Si at 1.64 Å, 2 Mg at 1.99–2.04 Å
O ×2 at 0.1381 0.0779 0.8237; neighbours 1 Si at 1.59 Å, 2 Mg at 1.91–1.97 Å
O ×2 at 0.5577 0.8733 0.7507; neighbours 2 Si at 1.81–1.85 Å, 1 Mg at 1.97 Å, 1 Na at 2.37 Å
O ×2 at 0.6199 0.4523 0.8579; neighbours 1 Si at 1.59 Å, 2 Mg at 2.05 Å, 1 Na at 2.90 Å
O ×2 at 0.3258 0.3973 0.8276; neighbours 1 Si at 1.62 Å, 2 Mg at 1.99–2.01 Å
O ×2 at 0.3883 0.0549 0.0100; neighbours 2 Si at 1.63–1.91 Å, 1 Mg at 1.96 Å, 1 Na at 3.03 Å
F ×2 at 0.7750 0.4168 0.6613; neighbours 1 Si at 1.62 Å, 1 Na at 2.32 Å
F ×2 at 0.3874 0.1393 0.4903; neighbours 1 Si at 1.66 Å, 1 Mg at 2.00 Å
Volume 242.2 Å³ per formula unit, formation energy -5820 kJ/mol